## Relaxed crystal structures (calculated, from a machine-learned potential, ±0.05 eV per atom)

### Mg6YBi
Space group Amm2 (No. 38), 16 atoms in the conventional cell
Cell: a = 5.307 Å, b = 6.265 Å, c = 11.736 Å
Y ×2 at 0.0000 0.0000 0.1742
Mg ×4 at 0.0000 0.2486 0.4214
Mg ×4 at 0.5000 0.7562 0.0715
Mg ×2 at 0.5000 0.0000 0.3374
Mg ×2 at 0.5000 0.5000 0.3328
Bi ×2 at 0.0000 0.5000 0.1690
Volume 195.1 Å³ per formula unit, formation energy -1.01 eV per formula unit

### Mg14YBi
Space group Amm2 (No. 38), 32 atoms in the conventional cell
Cell: a = 10.528 Å, b = 6.327 Å, c = 11.341 Å
Y ×2 at 0.5000 0.5000 0.6667
Mg ×2 at 0.0000 0.5000 0.6694
Mg ×2 at 0.0000 0.0000 0.6707
Mg ×4 at 0.5000 0.7541 0.4170
Mg ×4 at 0.0000 0.7488 0.4178
Mg ×8 at 0.2394 0.7473 0.5810
Mg ×4 at 0.2453 0.0000 0.3328
Mg ×4 at 0.2498 0.5000 0.3353
Bi ×2 at 0.5000 0.0000 0.6635
Volume 377.7 Å³ per formula unit, formation energy -0.95 eV per formula unit

### Mg6YBi
Space group Amm2 (No. 38), 16 atoms in the conventional cell
Cell: a = 5.101 Å, b = 6.610 Å, c = 11.637 Å
Y ×2 at 0.5000 0.5000 0.3213
Mg ×4 at 0.5000 0.2292 0.0744
Mg ×2 at 0.5000 0.0000 0.3398
Mg ×4 at 0.0000 0.7541 0.4249
Mg ×2 at 0.0000 0.0000 0.1848
Bi ×2 at 0.0000 0.5000 0.1554
Volume 196.2 Å³ per formula unit, formation energy -0.90 eV per formula unit

### Mg6ZnBi
Space group Amm2 (No. 38), 16 atoms in the conventional cell
Cell: a = 5.053 Å, b = 6.596 Å, c = 10.752 Å
Mg ×4 at 0.0000 0.7492 0.0875
Mg ×4 at 0.5000 0.7687 0.9144
Mg ×2 at 0.5000 0.5000 0.1663
Mg ×2 at 0.5000 0.5000 0.6624
Zn ×2 at 0.0000 0.5000 0.3292
Bi ×2 at 0.0000 0.5000 0.8376
Volume 179.2 Å³ per formula unit, formation energy -0.18 eV per formula unit

### Mg6ZnBi
Space group Amm2 (No. 38), 16 atoms in the conventional cell
Cell: a = 5.160 Å, b = 6.227 Å, c = 11.173 Å
Mg ×4 at 0.0000 0.2464 0.0820
Mg ×2 at 0.0000 0.0000 0.3310
Mg ×4 at 0.5000 0.7442 0.4074
Mg ×2 at 0.5000 0.0000 0.1646
Zn ×2 at 0.0000 0.5000 0.3664
Bi ×2 at 0.5000 0.5000 0.1597
Volume 179.5 Å³ per formula unit, formation energy -0.23 eV per formula unit

### MnBi
Space group P6_3/mmc (No. 194), 4 atoms in the conventional cell
Cell: a = 4.275 Å, c = 6.047 Å
Mn ×2 at 0.0000 0.0000 0.5000
Bi ×2 at 0.6667 0.3333 0.2500
Volume 47.9 Å³ per formula unit, formation energy 0.06 eV per formula unit
Same arrangement of atoms: CrSb, CoAs, VSb

### Mn3Bi3N5
Space group P-1 (No. 2), 22 atoms in the conventional cell
Cell: a = 5.822 Å, b = 7.611 Å, c = 8.907 Å, α = 106.66 °, β = 99.42 °, γ = 104.69 °
Mn ×2 at 0.9273 0.3033 0.9802
Mn ×2 at 0.6624 0.9704 0.5856
Mn ×2 at 0.0799 0.9519 0.7062
Bi ×2 at 0.8267 0.5150 0.6120
Bi ×2 at 0.5204 0.8262 0.8678
Bi ×2 at 0.6249 0.6359 0.2033
N ×2 at 0.8970 0.1344 0.7629
N ×2 at 0.7832 0.7706 0.5426
N ×2 at 0.7539 0.4955 0.9839
N ×2 at 0.3455 0.9498 0.5882
N ×2 at 0.1041 0.7625 0.8235
Volume 176.8 Å³ per formula unit, formation energy 4.10 eV per formula unit

### NaMnBi
Space group P4/nmm (No. 129), 6 atoms in the conventional cell, origin choice 2
Cell: a = 4.541 Å, c = 7.630 Å
Na ×2 at 0.2500 0.2500 0.6514
Mn ×2 at 0.7500 0.2500 0.0000
Bi ×2 at 0.2500 0.2500 0.2296
Volume 78.7 Å³ per formula unit, formation energy -0.87 eV per formula unit
Same arrangement of atoms: NiPdGe, LiNiP, CoPdP, LiFeP

* * *

## Relaxed crystal structure (±3 kJ/mol per atom)

MnBi25O40
Space group P1 (No. 1), 66 atoms in the conventional cell
Cell: a = 8.793 Å, b = 8.896 Å, c = 14.385 Å, α = 90.01 °, β = 90.01 °, γ = 109.76 °
Mn: neighbours 4 O at 1.70 Å
Bi: neighbours 4 to 6 O at 2.05–2.92 Å
O: neighbours 3 to 4 Bi at 2.05–2.92 Å, 0 to 1 Mn at 1.70 Å
Volume 1058.9 Å³ per formula unit, formation energy -7686 kJ/mol